# Crystal structures (computed, ±5 kJ/mol per atom)

### Li2NiBiO4
Space group C222 (No. 21), 32 atoms in the conventional cell
Cell: a = 6.123 Å, b = 8.786 Å, c = 6.177 Å
Li ×4 at 0.7500 0.2500 0.2391; neighbours 6 O at 2.13–2.33 Å
Li ×2 at 0.5000 0.0000 0.0000; neighbours 6 O at 2.10–2.23 Å
Li ×2 at 0.5000 0.5000 0.5000; neighbours 6 O at 2.13–2.31 Å
Ni ×4 at 0.2500 0.2500 0.2460; neighbours 6 O at 2.07–2.19 Å
Bi ×2 at 0.5000 0.5000 0.0000; neighbours 6 O at 2.27–2.29 Å
Bi ×2 at 0.5000 0.0000 0.5000; neighbours 6 O at 2.09 Å
O ×8 at 0.7454 0.0147 0.7338; neighbours 1 Ni at 2.07 Å, 2 Bi at 2.09–2.27 Å, 3 Li at 2.13–2.33 Å
O ×4 at 0.5000 0.2391 0.0000; neighbours 3 Li at 2.10–2.13 Å, 2 Ni at 2.16 Å, 1 Bi at 2.29 Å
O ×4 at 0.5000 0.7625 0.5000; neighbours 1 Bi at 2.09 Å, 2 Ni at 2.19 Å, 3 Li at 2.23–2.31 Å
Volume 83.1 Å³ per formula unit, formation energy -1149 kJ/mol

### CuLaNdO4
Space group I4mm (No. 107), 14 atoms in the conventional cell
Cell: a = 3.954 Å, c = 12.234 Å
La ×2 at 0.5000 0.5000 0.1480; neighbours 8 O at 2.37–2.70 Å
Nd ×2 at 0.0000 0.0000 0.3528; neighbours 8 O at 2.32–2.65 Å
Cu ×2 at 0.5000 0.5000 0.4958; neighbours 4 O at 1.98 Å
O ×4 at 0.5000 0.0000 0.2541; neighbours 2 Nd at 2.32 Å, 2 La at 2.37 Å
O ×4 at 0.0000 0.5000 0.4976; neighbours 2 Cu at 1.98 Å, 2 Nd at 2.65 Å, 2 La at 2.70 Å
Volume 95.6 Å³ per formula unit, formation energy -1982 kJ/mol

### LiMn2B2O6
Space group P1 (No. 1), 44 atoms in the conventional cell
Cell: a = 5.226 Å, b = 8.948 Å, c = 10.033 Å, α = 88.55 °, β = 88.03 °, γ = 89.07 °
Li ×1 at 0.8343 0.9998 0.6516; neighbours 4 O at 1.90–2.12 Å
Li ×1 at 0.3593 0.5147 0.6721; neighbours 4 O at 1.87–2.08 Å
Li ×1 at 0.3597 0.4926 0.1589; neighbours 4 O at 1.87–2.10 Å
Li ×1 at 0.1552 0.9798 0.3474; neighbours 4 O at 1.88–2.01 Å
Mn ×1 at 0.8536 0.3167 0.6343; neighbours 5 O at 1.91–2.01 Å
Mn ×1 at 0.8515 0.6876 0.1247; neighbours 5 O at 1.89–1.99 Å
Mn ×1 at 0.6398 0.8139 0.8735; neighbours 5 O at 1.90–1.98 Å
Mn ×1 at 0.6711 0.1621 0.3808; neighbours 5 O at 2.04–2.18 Å
Mn ×1 at 0.3309 0.8486 0.6233; neighbours 5 O at 2.03–2.20 Å
Mn ×1 at 0.3551 0.1683 0.1342; neighbours 5 O at 1.88–2.03 Å
Mn ×1 at 0.1512 0.3419 0.8898; neighbours 5 O at 2.01–2.21 Å
Mn ×1 at 0.1575 0.6512 0.3843; neighbours 5 O at 1.99–2.32 Å
B ×1 at 0.8413 0.6543 0.6367; neighbours 3 O at 1.34–1.42 Å
B ×1 at 0.8351 0.3485 0.1335; neighbours 3 O at 1.35–1.40 Å
B ×1 at 0.6551 0.1601 0.8719; neighbours 3 O at 1.33–1.41 Å
B ×1 at 0.6685 0.8328 0.3749; neighbours 3 O at 1.35–1.40 Å
B ×1 at 0.3253 0.1797 0.6303; neighbours 3 O at 1.34–1.40 Å
B ×1 at 0.3314 0.8315 0.1238; neighbours 3 O at 1.34–1.40 Å
B ×1 at 0.1715 0.6826 0.8772; neighbours 3 O at 1.33–1.40 Å
B ×1 at 0.1696 0.3177 0.3736; neighbours 3 O at 1.33–1.42 Å
O ×1 at 0.9244 0.6948 0.9359; neighbours 1 B at 1.40 Å, 2 Mn at 1.92 Å
O ×1 at 0.9423 0.3065 0.4481; neighbours 1 B at 1.38 Å, 2 Mn at 1.91–2.07 Å
O ×1 at 0.8131 0.9504 0.4064; neighbours 1 B at 1.35 Å, 1 Li at 1.88 Å, 1 Mn at 2.04 Å
O ×1 at 0.7829 0.2881 0.8209; neighbours 1 B at 1.41 Å, 2 Mn at 1.91–2.13 Å
O ×1 at 0.7854 0.7116 0.3093; neighbours 1 B at 1.40 Å, 2 Mn at 1.89–2.16 Å
O ×1 at 0.7369 0.0245 0.8374; neighbours 1 B at 1.33 Å, 1 Li at 1.93 Å, 1 Mn at 1.98 Å
O ×1 at 0.7184 0.7863 0.6850; neighbours 1 B at 1.42 Å, 2 Mn at 1.94–2.20 Å, 1 Li at 2.03 Å
O ×1 at 0.7106 0.5272 0.6315; neighbours 1 B at 1.34 Å, 1 Li at 1.87 Å, 1 Mn at 2.01 Å
O ×1 at 0.7139 0.4819 0.1238; neighbours 1 B at 1.35 Å, 1 Li at 1.87 Å, 1 Mn at 1.99 Å
O ×1 at 0.7061 0.2204 0.1764; neighbours 1 B at 1.39 Å, 2 Mn at 1.96–2.11 Å
O ×1 at 0.5839 0.1763 0.5933; neighbours 1 B at 1.39 Å, 2 Mn at 1.96–2.17 Å, 1 Li at 2.12 Å
O ×1 at 0.5753 0.8207 0.0630; neighbours 1 B at 1.40 Å, 2 Mn at 1.92–1.96 Å
O ×1 at 0.4337 0.1863 0.9505; neighbours 1 B at 1.40 Å, 2 Mn at 1.88–2.11 Å
O ×1 at 0.4120 0.8268 0.4125; neighbours 1 B at 1.38 Å, 1 Li at 2.01 Å, 2 Mn at 2.11–2.16 Å
O ×1 at 0.2851 0.8160 0.8378; neighbours 1 B at 1.38 Å, 2 Mn at 1.90–2.17 Å
O ×1 at 0.2844 0.5503 0.8586; neighbours 1 B at 1.33 Å, 1 Li at 1.93 Å, 1 Mn at 2.01 Å
O ×1 at 0.2885 0.4457 0.3462; neighbours 1 B at 1.33 Å, 1 Li at 1.94 Å, 1 Mn at 1.99 Å
O ×1 at 0.2726 0.1815 0.3236; neighbours 1 B at 1.42 Å, 1 Li at 1.92 Å, 2 Mn at 1.94–2.18 Å
O ×1 at 0.2192 0.3151 0.6732; neighbours 1 B at 1.40 Å, 1 Li at 1.94 Å, 2 Mn at 1.96–2.21 Å
O ×1 at 0.2255 0.9637 0.1545; neighbours 1 B at 1.34 Å, 1 Li at 1.97 Å, 1 Mn at 1.97 Å
O ×1 at 0.2142 0.6962 0.1564; neighbours 1 B at 1.39 Å, 2 Mn at 1.94–2.32 Å, 1 Li at 1.96 Å
O ×1 at 0.1790 0.0586 0.6192; neighbours 1 B at 1.34 Å, 1 Li at 1.90 Å, 1 Mn at 2.03 Å
O ×1 at 0.0948 0.6656 0.5934; neighbours 1 B at 1.38 Å, 1 Li at 2.08 Å, 2 Mn at 2.10–2.12 Å
O ×1 at 0.0963 0.3352 0.0992; neighbours 1 B at 1.40 Å, 2 Mn at 2.03–2.11 Å, 1 Li at 2.10 Å
Volume 117.2 Å³ per formula unit, formation energy -2520 kJ/mol

### ErMn12
Space group I4/mmm (No. 139), 26 atoms in the conventional cell
Cell: a = 8.486 Å, c = 4.698 Å
Er ×2 at 0.0000 0.0000 0.0000; neighbours 20 Mn at 3.02–3.22 Å, 2 Er at 4.70 Å
Mn ×8 at 0.0000 0.2237 0.5000; neighbours 10 Mn at 2.44–2.68 Å, 2 Er at 3.02 Å
Mn ×8 at 0.2500 0.7500 0.7500; neighbours 10 Mn at 2.35–2.61 Å, 2 Er at 3.22 Å
Mn ×8 at 0.0000 0.3625 0.0000; neighbours 13 Mn at 2.33–2.87 Å, 1 Er at 3.08 Å
Volume 169.2 Å³ per formula unit, formation energy -22 kJ/mol

### CaH4PO6
Space group P-1 (No. 2), 24 atoms in the conventional cell
Cell: a = 6.134 Å, b = 6.321 Å, c = 7.439 Å, α = 76.32 °, β = 83.65 °, γ = 62.88 °
Ca ×2 at 0.8982 0.2644 0.7692; neighbours 7 O at 2.30–2.50 Å
P ×2 at 0.3728 0.2743 0.6647; neighbours 4 O at 1.50–1.67 Å
H ×2 at 0.6985 0.6486 0.9779; neighbours 1 O at 0.98 Å
H ×2 at 0.3278 0.7798 0.8698; neighbours 1 O at 0.98 Å
H ×2 at 0.6640 0.7975 0.7760; neighbours 1 O at 0.98 Å
H ×2 at 0.1329 0.7066 0.8374; neighbours 1 O at 0.98 Å
O ×2 at 0.1956 0.4219 0.7997; neighbours 1 P at 1.53 Å, 1 Ca at 2.49 Å
O ×2 at 0.6251 0.1166 0.7444; neighbours 1 P at 1.50 Å, 1 Ca at 2.30 Å
O ×2 at 0.2446 0.1712 0.5778; neighbours 1 P at 1.50 Å, 1 Ca at 2.34 Å
O ×2 at 0.4097 0.4634 0.4792; neighbours 1 O at 1.46 Å, 1 P at 1.67 Å, 1 Ca at 2.50 Å
O ×2 at 0.6481 0.6573 0.8542; neighbours 2 H at 0.98 Å, 1 Ca at 2.44 Å
O ×2 at 0.1525 0.8243 0.8918; neighbours 2 H at 0.98 Å, 2 Ca at 2.47 Å
Volume 124.7 Å³ per formula unit, formation energy -2201 kJ/mol

### Nb3SBr7
Space group P3m1 (No. 156), 11 atoms in the conventional cell
Cell: a = 7.081 Å, c = 6.260 Å
Nb ×3 at 0.2715 0.1357 0.2225; neighbours 1 S at 2.39 Å, 5 Br at 2.54–2.80 Å, 2 Nb at 2.88 Å
S ×1 at 0.0000 0.0000 0.4974; neighbours 3 Nb at 2.39 Å
Br ×3 at 0.6613 0.8307 0.9546; neighbours 2 Nb at 2.54 Å
Br ×1 at 0.6667 0.3333 0.9998; neighbours 3 Nb at 2.80 Å
Br ×3 at 0.0037 0.5018 0.4522; neighbours 2 Nb at 2.68 Å
Volume 271.8 Å³ per formula unit, formation energy -1228 kJ/mol

### Sr2MgTi6N2O11
Space group Cm (No. 8), 44 atoms in the conventional cell
Cell: a = 14.489 Å, b = 3.906 Å, c = 9.452 Å, β = 97.92 °
Sr ×2 at 0.9574 0.5000 0.1629; neighbours 11 O at 2.60–3.35 Å
Sr ×2 at 0.9966 0.5000 0.5232; neighbours 10 O at 2.70–3.03 Å
Mg ×2 at 0.5551 0.5000 0.8100; neighbours 3 O at 1.88–2.04 Å, 1 N at 1.99 Å
Ti ×2 at 0.8662 0.0000 0.9201; neighbours 5 O at 1.84–2.56 Å, 1 N at 1.94 Å, 2 Ti at 2.87 Å
Ti ×2 at 0.8210 0.0000 0.5879; neighbours 5 O at 1.86–2.08 Å, 1 N at 1.92 Å
Ti ×2 at 0.7650 0.0000 0.2664; neighbours 6 O at 1.88–2.15 Å
Ti ×2 at 0.7445 0.5000 0.7717; neighbours 3 N at 1.89–1.98 Å, 3 O at 2.06–2.20 Å, 2 Ti at 2.87 Å
Ti ×2 at 0.6701 0.5000 0.4348; neighbours 6 O at 1.80–2.20 Å
Ti ×2 at 0.6330 0.5000 0.0939; neighbours 1 N at 1.76 Å, 5 O at 1.94–2.63 Å
N ×2 at 0.7659 0.0000 0.7618; neighbours 4 Ti at 1.92–1.98 Å
N ×2 at 0.6792 0.5000 0.9314; neighbours 2 Ti at 1.76–1.89 Å, 1 Mg at 1.99 Å
O ×2 at 0.9403 0.0000 0.6891; neighbours 2 Ti at 1.86–2.56 Å, 1 Mg at 1.88 Å, 2 Sr at 2.70 Å
O ×2 at 0.8744 0.0000 0.3983; neighbours 2 Ti at 1.88–2.05 Å, 4 Sr at 2.79–3.31 Å
O ×2 at 0.8397 0.0000 0.1044; neighbours 2 Ti at 1.84–1.99 Å, 2 Sr at 2.60 Å
O ×2 at 0.8728 0.5000 0.8977; neighbours 3 Ti at 1.97–2.06 Å, 1 Sr at 2.63 Å
O ×2 at 0.8059 0.5000 0.5717; neighbours 4 Ti at 1.97–2.20 Å, 1 Sr at 2.86 Å
O ×2 at 0.7424 0.5000 0.2552; neighbours 4 Ti at 1.98–2.11 Å, 1 Sr at 3.35 Å
O ×2 at 0.6947 0.0000 0.4528; neighbours 4 Ti at 1.99–2.15 Å, 1 Sr at 3.03 Å
O ×2 at 0.6351 0.0000 0.1472; neighbours 3 Ti at 2.02–2.06 Å, 1 Sr at 2.60 Å
O ×2 at 0.6215 0.5000 0.6329; neighbours 1 Mg at 2.04 Å, 2 Ti at 2.06–2.09 Å, 2 Sr at 2.76 Å
O ×2 at 0.5565 0.5000 0.3309; neighbours 2 Ti at 1.80–2.63 Å, 4 Sr at 2.79–2.88 Å
O ×2 at 0.5051 0.5000 0.0009; neighbours 2 Ti at 1.94–2.05 Å, 1 Mg at 2.04 Å, 2 Sr at 2.63 Å
Volume 264.9 Å³ per formula unit, formation energy -6087 kJ/mol

### CaFe2O4
Space group R3m (No. 160), 42 atoms in the conventional cell
Cell: a = 6.101 Å, c = 15.565 Å
Ca ×3 at 0.6667 0.3333 0.3354; neighbours 4 O at 2.14–2.20 Å
Ca ×3 at 0.0000 0.0000 0.6245; neighbours 6 O at 2.23–2.27 Å
Fe ×3 at 0.6667 0.3333 0.5763; neighbours 4 O at 1.91–2.08 Å
Fe ×9 at 0.1715 0.3429 0.4573; neighbours 6 O at 1.93–2.21 Å
O ×9 at 0.8348 0.1652 0.5312; neighbours 3 Fe at 1.91–2.12 Å, 1 Ca at 2.27 Å
O ×3 at 0.0000 0.0000 0.3765; neighbours 4 Fe at 2.08–2.21 Å
O ×3 at 0.3333 0.6667 0.5277; neighbours 3 Fe at 2.03 Å, 1 Ca at 2.20 Å
O ×9 at 0.4825 0.9651 0.3925; neighbours 2 Fe at 1.93 Å, 2 Ca at 2.14–2.23 Å
Volume 83.6 Å³ per formula unit, formation energy -1411 kJ/mol